Crystal structure (calculated, machine-learned potential, ±1.2 kcal/mol per atom)

### CaCo2Ge2
Space group I4/mmm (No. 139), 10 atoms in the conventional cell
Cell: a = 3.967 Å, c = 10.278 Å
Ca ×2 at 0.0000 0.0000 0.0000
Co ×4 at 0.5000 0.0000 0.2500
Ge ×4 at 0.0000 0.0000 0.3707
Volume 80.9 Å³ per formula unit, formation energy -56 kcal/mol
Same arrangement of atoms: SmCr2Si2, ScCo2Si2, CeMn2Ge2, NdMn2Ge2